Relaxed crystal structures (calculated, machine-learned potential, ±5 kJ/mol per atom)

MoWTeSe2S
Space group P3m1 (No. 156), 12 atoms in the conventional cell
Cell: a = 3.297 Å, c = 35.701 Å
Te ×1 at 0.3333 0.6667 0.3375
Te ×1 at 0.3333 0.6667 0.2314
Mo ×1 at 0.3333 0.6667 0.0935
Mo ×1 at 0.3333 0.6667 0.4749
W ×1 at 0.6667 0.3333 0.2844
W ×1 at 0.6667 0.3333 0.6500
Se ×1 at 0.6667 0.3333 0.0471
Se ×1 at 0.6667 0.3333 0.4285
Se ×1 at 0.6667 0.3333 0.1400
Se ×1 at 0.6667 0.3333 0.5214
S ×1 at 0.3333 0.6667 0.6926
S ×1 at 0.3333 0.6667 0.6073
Volume 168.1 Å³ per formula unit, formation energy -333 kJ/mol

---

Cd6Co5O15
Space group R3 (No. 146), 78 atoms in the conventional cell
Cell: a = 9.246 Å, c = 12.161 Å
Cd ×9 at 0.9959 0.6611 0.1352
Cd ×9 at 0.0112 0.3421 0.3133
Co ×3 at 0.3333 0.6667 0.1720
Co ×3 at 0.3333 0.6667 0.9748
Co ×3 at 0.3333 0.6667 0.7816
Co ×3 at 0.3333 0.6667 0.3692
Co ×3 at 0.3333 0.6667 0.5754
O ×9 at 0.5982 0.1523 0.3550
O ×9 at 0.2553 0.7690 0.0712
O ×9 at 0.1583 0.6108 0.2685
O ×9 at 0.2784 0.7944 0.4632
O ×9 at 0.1490 0.5696 0.8806
Volume 300.1 Å³ per formula unit, formation energy -2763 kJ/mol

---

Tl3As
Space group P6_3/m (No. 176), 8 atoms in the conventional cell
Cell: a = 7.204 Å, c = 4.852 Å
Tl ×6 at 0.3513 0.0935 0.7500
As ×2 at 0.6667 0.3333 0.2500
Volume 109.0 Å³ per formula unit, formation energy 24 kJ/mol

---

CoCu2O3
Space group Pmmn (No. 59), 12 atoms in the conventional cell, origin choice 2
Cell: a = 3.959 Å, b = 9.392 Å, c = 3.208 Å
Co ×2 at 0.2500 0.2500 0.1609
Cu ×4 at 0.7500 0.4149 0.6812
O ×4 at 0.7500 0.9071 0.3748
O ×2 at 0.2500 0.7500 0.9654
Volume 59.6 Å³ per formula unit, formation energy -537 kJ/mol

---

HfZrO4
Space group I4_1md (No. 109), 48 atoms in the conventional cell
Cell: a = 7.152 Å, c = 10.308 Å
Hf ×8 at 0.0000 0.7499 0.1351
Zr ×8 at 0.2501 0.0000 0.3846
O ×16 at 0.2488 0.2507 0.2827
O ×4 at 0.5000 0.5000 0.2376
O ×4 at 0.0000 0.0000 0.4874
O ×4 at 0.5000 0.5000 0.4866
O ×4 at 0.0000 0.0000 0.2364
Volume 65.9 Å³ per formula unit, formation energy -2205 kJ/mol
Same arrangement of atoms: PrHfO4, CeZrO4

---

Li4Co2MnO7
Space group P1 (No. 1), 28 atoms in the conventional cell
Cell: a = 4.849 Å, b = 5.702 Å, c = 8.524 Å, α = 91.10 °, β = 95.39 °, γ = 106.71 °
Li ×1 at 0.4214 0.3701 0.8349
Li ×1 at 0.7056 0.9161 0.4452
Li ×1 at 0.8600 0.2251 0.7025
Li ×1 at 0.1449 0.7806 0.3048
Li ×1 at 0.2958 0.0651 0.5769
Li ×1 at 0.5699 0.6404 0.1439
Li ×1 at 0.9985 0.5005 0.9907
Li ×1 at 0.2882 0.5773 0.5776
Mn ×1 at 0.0001 0.9986 0.9964
Mn ×1 at 0.1443 0.2900 0.2933
Co ×1 at 0.5710 0.1414 0.1431
Co ×1 at 0.8570 0.7131 0.7111
Co ×1 at 0.4291 0.8568 0.8547
Co ×1 at 0.7141 0.4295 0.4306
O ×1 at 0.2797 0.2972 0.0788
O ×1 at 0.5813 0.8881 0.6597
O ×1 at 0.7150 0.1596 0.9417
O ×1 at 0.9747 0.7317 0.5057
O ×1 at 0.1425 0.0199 0.7967
O ×1 at 0.4219 0.5801 0.3519
O ×1 at 0.8541 0.4399 0.2211
O ×1 at 0.5953 0.4101 0.6344
O ×1 at 0.8615 0.9820 0.2012
O ×1 at 0.9929 0.2541 0.4817
O ×1 at 0.2877 0.8449 0.0639
O ×1 at 0.4269 0.1240 0.3463
O ×1 at 0.7209 0.7022 0.9226
O ×1 at 0.1456 0.5617 0.7881
Volume 112.2 Å³ per formula unit, formation energy -2586 kJ/mol

---

Na7Hf2Ti2Si5PO24
Space group P1 (No. 1), 123 atoms in the conventional cell
Cell: a = 8.929 Å, b = 8.941 Å, c = 21.839 Å, α = 90.08 °, β = 90.10 °, γ = 119.84 °
Na: neighbours 6 to 8 O at 2.33–3.05 Å
Hf: neighbours 6 O at 1.95–2.24 Å
Ti: neighbours 6 O at 1.82–2.16 Å
Si: neighbours 4 O at 1.61–1.65 Å
P: neighbours 4 O at 1.52–1.55 Å
O: neighbours 0 to 1 Si at 1.61–1.65 Å, 0 to 1 Hf at 1.95–2.24 Å, 0 to 3 Na at 2.33–3.05 Å, 0 to 1 Ti at 1.82–2.16 Å, 0 to 1 P at 1.52–1.55 Å
Volume 504.2 Å³ per formula unit, formation energy -11935 kJ/mol

---

Ba2SbI
Space group P4/mmm (No. 123), 4 atoms in the conventional cell
Cell: a = 4.998 Å, c = 6.894 Å
Ba ×1 at 0.5000 0.5000 0.5000
Ba ×1 at 0.0000 0.0000 0.0000
Sb ×1 at 0.0000 0.0000 0.5000
I ×1 at 0.5000 0.5000 0.0000
Volume 172.2 Å³ per formula unit, formation energy -599 kJ/mol
Same arrangement of atoms: LiHoSe2, CuInTe2, NiMnO2, LiYSe2